# Lowest-energy products of mixtures of solids, 0 K (calculated)

TlI3 + NaI: no products of lower energy found

Be3N2 + Mn3N2: no products of lower energy found

TbBr3 + AuBr3: no products of lower energy found

Cr2Se3 + 3 Ba = 2 Cr + 3 BaSe
Formation energies (kcal/mol): Cr2Se3 -83.4; Ba 0.0; Cr 0.0; BaSe -110.4.
ΔE = 2×(0.0) + 3×(-110.4) − 1×(-83.4) − 3×(0.0) ≈ -248 ± 7 kcal/mol

La2S3 + 3 Ca = 2 La + 3 CaS
Formation energies (kcal/mol): La2S3 -287.1; Ca 0.0; La 0.0; CaS -113.6.
ΔE = 2×(0.0) + 3×(-113.6) − 1×(-287.1) − 3×(0.0) ≈ -54 ± 6 kcal/mol

11 P2S3 + 33 Co = Co2S3 + Co9S8 + 22 CoPS
Formation energies (kcal/mol): P2S3 -24; Co 0; Co2S3 -60; Co9S8 -204; CoPS -45.
ΔE = 1×(-60) + 1×(-204) + 22×(-45) − 11×(-24) − 33×(0) = -990 ± 30 kcal/mol


# Crystal structures (±4 kJ/mol per atom)

### Rb2TlAgI6
Space group Fm-3m (No. 225), 40 atoms in the conventional cell
Cell: a = 11.720 Å
Rb ×8 at 0.2500 0.2500 0.2500; neighbours 12 I at 4.14 Å
Tl ×4 at 0.0000 0.0000 0.5000; neighbours 6 I at 2.95 Å
Ag ×4 at 0.0000 0.5000 0.5000; neighbours 6 I at 2.91 Å
I ×24 at 0.7517 0.5000 0.5000; neighbours 1 Ag at 2.91 Å, 1 Tl at 2.95 Å, 4 Rb at 4.14 Å
Volume 402.4 Å³ per formula unit, formation energy -798 kJ/mol
Same arrangement of atoms: Na2LiGaF6, K2InSbBr6, Rb2NaMoI6, Cs2ErAuCl6

---

### Rb2EuGaSi4O12
Space group C2/c (No. 15), 160 atoms in the conventional cell
Cell: a = 26.846 Å, b = 7.307 Å, c = 14.872 Å, β = 123.21 °
Eu ×8 at 0.2694 0.2172 0.2492; neighbours 7 O at 2.26–2.69 Å
Rb ×8 at 0.3085 0.9954 0.5339; neighbours 10 O at 2.93–3.54 Å
Rb ×8 at 0.4646 0.2341 0.5460; neighbours 10 O at 2.83–3.59 Å
Ga ×8 at 0.0697 0.6980 0.2260; neighbours 4 O at 1.80–1.83 Å
Si ×8 at 0.9380 0.7714 0.0774; neighbours 4 O at 1.61 Å
Si ×8 at 0.1668 0.0310 0.5079; neighbours 4 O at 1.59–1.66 Å
Si ×8 at 0.3380 0.4763 0.7037; neighbours 4 O at 1.60–1.63 Å
Si ×8 at 0.1193 0.3568 0.1611; neighbours 4 O at 1.60–1.64 Å
O ×8 at 0.3288 0.2929 0.4250; neighbours 1 Si at 1.59 Å, 1 Eu at 2.26 Å, 2 Rb at 2.93–3.09 Å
O ×8 at 0.9273 0.4873 0.3339; neighbours 1 Si at 1.61 Å, 1 Ga at 1.80 Å, 2 Rb at 2.92–3.28 Å
O ×8 at 0.3127 0.0802 0.7722; neighbours 1 Si at 1.60 Å, 2 Eu at 2.40–2.53 Å, 1 Rb at 3.54 Å
O ×8 at 0.0926 0.3454 0.0330; neighbours 2 Si at 1.62 Å, 3 Rb at 3.13–3.59 Å
O ×8 at 0.0967 0.9625 0.4417; neighbours 2 Si at 1.62–1.65 Å, 1 Rb at 2.83 Å
O ×8 at 0.2773 0.4807 0.7002; neighbours 1 Si at 1.60 Å, 2 Eu at 2.29–2.37 Å, 1 Rb at 2.95 Å
O ×8 at 0.9941 0.8239 0.3801; neighbours 1 Si at 1.61 Å, 1 Ga at 1.82 Å, 2 Rb at 3.05–3.40 Å
O ×8 at 0.3246 0.4014 0.5894; neighbours 2 Si at 1.63–1.66 Å, 2 Rb at 3.05–3.09 Å
O ×8 at 0.1122 0.1538 0.2000; neighbours 2 Si at 1.63–1.64 Å, 1 Rb at 3.42 Å
O ×8 at 0.4329 0.8617 0.6584; neighbours 1 Si at 1.61 Å, 1 Ga at 1.81 Å, 2 Rb at 2.96–3.53 Å
O ×8 at 0.1409 0.1891 0.7734; neighbours 1 Si at 1.63 Å, 1 Ga at 1.83 Å, 1 Eu at 2.69 Å, 1 Rb at 3.29 Å
O ×8 at 0.2117 0.1338 0.0729; neighbours 1 Si at 1.60 Å, 1 Eu at 2.28 Å, 2 Rb at 2.98–3.11 Å
Volume 305.1 Å³ per formula unit, formation energy -5862 kJ/mol

---

### Er2S3O20
Space group P-1 (No. 2), 50 atoms in the conventional cell
Cell: a = 6.522 Å, b = 9.749 Å, c = 13.107 Å, α = 106.30 °, β = 90.13 °, γ = 108.37 °
Er ×2 at 0.8431 0.6730 0.1594; neighbours 7 O at 2.21–2.86 Å
Er ×2 at 0.1861 0.3235 0.3392; neighbours 7 O at 2.21–2.97 Å
S ×2 at 0.0245 0.9980 0.2494; neighbours 4 O at 1.48 Å
S ×2 at 0.7397 0.5020 0.8750; neighbours 4 O at 1.46 Å
S ×2 at 0.2406 0.5011 0.6256; neighbours 4 O at 1.46 Å
O ×2 at 0.6971 0.3502 0.0824; neighbours 1 O at 1.21 Å, 1 Er at 2.86 Å
O ×2 at 0.3811 0.6579 0.4143; neighbours 1 O at 1.21 Å, 1 Er at 2.97 Å
O ×2 at 0.6535 0.8748 0.0547; neighbours 1 O at 1.21 Å
O ×2 at 0.7737 0.1431 0.4374; neighbours 1 O at 1.21 Å
O ×2 at 0.7335 0.9312 0.9872; neighbours 1 O at 1.21 Å
O ×2 at 0.7861 0.0740 0.4991; neighbours 1 O at 1.21 Å
O ×2 at 0.7292 0.2574 0.1188; neighbours 1 O at 1.21 Å
O ×2 at 0.4363 0.7504 0.3662; neighbours 1 O at 1.21 Å
O ×2 at 0.1048 0.8994 0.1634; neighbours 1 S at 1.48 Å, 1 Er at 2.31 Å
O ×2 at 0.1897 0.0883 0.3411; neighbours 1 S at 1.48 Å, 1 Er at 2.31 Å
O ×2 at 0.8343 0.8912 0.2790; neighbours 1 S at 1.48 Å, 1 Er at 2.28 Å
O ×2 at 0.9656 0.1133 0.2141; neighbours 1 S at 1.48 Å, 1 Er at 2.28 Å
O ×2 at 0.8283 0.6053 0.9820; neighbours 1 S at 1.47 Å, 1 Er at 2.22 Å
O ×2 at 0.2048 0.3987 0.5166; neighbours 1 S at 1.46 Å, 1 Er at 2.22 Å
O ×2 at 0.1265 0.5948 0.1608; neighbours 1 S at 1.47 Å, 1 Er at 2.21 Å
O ×2 at 0.5438 0.3841 0.3578; neighbours 1 S at 1.47 Å, 1 Er at 2.21 Å
O ×2 at 0.4834 0.5927 0.1226; neighbours 1 S at 1.46 Å, 1 Er at 2.23 Å
O ×2 at 0.9229 0.4232 0.3568; neighbours 1 S at 1.46 Å, 1 Er at 2.21 Å
O ×2 at 0.7425 0.5908 0.8012; neighbours 1 S at 1.46 Å, 1 Er at 2.22 Å
O ×2 at 0.2261 0.4133 0.7009; neighbours 1 S at 1.46 Å, 1 Er at 2.21 Å
Volume 377.7 Å³ per formula unit, formation energy -3890 kJ/mol

---

### Na10Mg4Ga4Si3S9O48
Space group P1 (No. 1), 234 atoms in the conventional cell
Cell: a = 8.660 Å, b = 14.955 Å, c = 21.840 Å, α = 92.40 °, β = 90.51 °, γ = 90.48 °
Na: neighbours 5 to 8 O at 2.21–3.05 Å
Mg: neighbours 6 O at 1.86–2.41 Å
Ga: neighbours 4 to 6 O at 1.77–2.27 Å
Si: neighbours 4 O at 1.57–1.69 Å
S: neighbours 4 O at 1.43–1.52 Å
O: neighbours 0 to 1 S at 1.43–1.52 Å, 0 to 1 Mg at 1.86–2.41 Å, 0 to 3 Na at 2.21–3.05 Å, 0 to 1 Si at 1.57–1.69 Å, 0 to 1 Ga at 1.77–2.27 Å
Volume 941.9 Å³ per formula unit, formation energy -16434 kJ/mol

---

### LiCrC2O6
Space group P2_1 (No. 4), 20 atoms in the conventional cell
Cell: a = 4.757 Å, b = 7.688 Å, c = 6.236 Å, β = 108.58 °
Li ×2 at 0.8450 0.9520 0.3529; neighbours 4 O at 1.95–2.11 Å
Cr ×2 at 0.5001 0.4947 0.2409; neighbours 6 O at 1.95–2.04 Å
C ×2 at 0.3644 0.7369 0.8935; neighbours 3 O at 1.27 Å
C ×2 at 0.3598 0.7525 0.4011; neighbours 3 O at 1.28 Å
O ×2 at 0.2091 0.8745 0.8752; neighbours 1 C at 1.27 Å, 1 Cr at 1.98 Å
O ×2 at 0.2780 0.5868 0.9402; neighbours 1 C at 1.29 Å, 1 Cr at 1.97 Å, 1 Li at 2.02 Å
O ×2 at 0.3882 0.2555 0.1473; neighbours 1 C at 1.29 Å, 1 Cr at 1.95 Å
O ×2 at 0.2204 0.6080 0.3879; neighbours 1 C at 1.28 Å, 1 Cr at 2.04 Å, 1 Li at 2.11 Å
O ×2 at 0.2655 0.8950 0.4587; neighbours 1 C at 1.28 Å, 1 Li at 1.95 Å, 1 Cr at 2.00 Å
O ×2 at 0.4014 0.2452 0.6542; neighbours 1 C at 1.29 Å, 1 Li at 1.97 Å, 1 Cr at 2.04 Å
Volume 108.1 Å³ per formula unit, formation energy -1748 kJ/mol

---

### PaBr3O
Space group C2/m (No. 12), 20 atoms in the conventional cell
Cell: a = 16.736 Å, b = 3.980 Å, c = 9.685 Å, β = 118.61 °
Pa ×4 at 0.2131 0.0000 0.3146; neighbours 3 O at 2.17–2.32 Å, 4 Br at 2.64–2.93 Å
Br ×4 at 0.5402 0.5000 0.2493; neighbours 1 Pa at 2.65 Å
Br ×4 at 0.3809 0.0000 0.3552; neighbours 1 Pa at 2.64 Å
Br ×4 at 0.1671 0.5000 0.0660; neighbours 2 Pa at 2.93 Å
O ×4 at 0.2317 0.5000 0.4157; neighbours 3 Pa at 2.17–2.32 Å
Volume 141.6 Å³ per formula unit, formation energy -1094 kJ/mol


# Lowest-energy products of mixtures of solids, 0 K

TlI + Cs → Tl + CsI
Formation energies (eV): TlI -1.28; Cs 0.00; Tl 0.00; CsI -3.61.
ΔE = 1×(0.00) + 1×(-3.61) − 1×(-1.28) − 1×(0.00) = -2.33 ± 0.06 eV

HCl + MoCl6: no products of lower energy found

SrO + Ba: no products of lower energy found

Ce2Se3 + 3 Eu → 2 Ce + 3 EuSe
Formation energies (eV): Ce2Se3 -11.249; Eu 0.000; Ce 0.000; EuSe -4.732.
ΔE = 2×(0.000) + 3×(-4.732) − 1×(-11.249) − 3×(0.000) ≈ -2.95 ± 0.3 eV

SmI3 + KI: no products of lower energy found

BaS + Re: no products of lower energy found


# TlI polymorphs (±0.3 kcal/mol)

A) Fm-3m, 82.7 Å³ per formula unit, energy above the lowest 0.7 kcal/mol; a = 6.917 Å
   Tl (0.500, 0.500, 0.000): 6 I at 3.46 Å
   I (0.000, 0.500, 0.000): 6 Tl at 3.46 Å
B) Pm-3m, 71.1 Å³ per formula unit, energy above the lowest 0.1 kcal/mol; a = 4.142 Å
   Tl (0.500, 0.500, 0.500): 8 I at 3.59 Å
   I (0.000, 0.000, 0.000): 8 Tl at 3.59 Å
C) Cmcm, 74.4 Å³ per formula unit, energy above the lowest 0.0 kcal/mol; a = 4.555 Å, b = 12.685 Å, c = 5.153 Å
   Tl (0.000, 0.105, 0.250): 7 I at 3.28–3.82 Å
   I (0.000, 0.364, 0.250): 7 Tl at 3.28–3.82 Å


# Crystal structures (±0.03 eV per atom)

K2TlAlI6
Space group Fm-3m (No. 225), 40 atoms in the conventional cell
Cell: a = 11.892 Å
K ×8 at 0.2500 0.7500 0.7500
Al ×4 at 0.0000 0.0000 0.5000
Tl ×4 at 0.5000 0.0000 0.5000
I ×24 at 0.7293 0.0000 0.0000
Volume 420.5 Å³ per formula unit, formation energy -10.04 eV per formula unit
Same arrangement of atoms: K2LiSbCl6, K2LiAlH6, K2HgScBr6, K2HgAsCl6

Na3YBr6
Space group P2_1/c (No. 14), 20 atoms in the conventional cell
Cell: a = 7.086 Å, b = 7.641 Å, c = 12.660 Å, β = 122.96 °
Na ×2 at 0.0000 0.5000 0.5000
Na ×4 at 0.2063 0.5911 0.2413
Y ×2 at 0.5000 0.5000 0.0000
Br ×4 at 0.1110 0.6792 0.9312
Br ×4 at 0.2547 0.3095 0.4216
Br ×4 at 0.5940 0.0603 0.7417
Volume 287.6 Å³ per formula unit, formation energy -19.61 eV per formula unit


# Lowest-energy products of mixtures of solids, 0 K

2 TlI3 + 3 Mn -> 2 Tl + 3 MnI2   -125 ± 5 kcal/mol
TmI3 + TiI4: no products of lower energy found
MnSe + EuSe: no products of lower energy found
SnCl4 + 2 Cu -> 2 CuCl + SnCl2   -14 ± 3 kcal/mol
PtTe2 + Ga2Te3: no products of lower energy found
AcBr3 + W: no products of lower energy found
Li2Te + Pr2Te3: no products of lower energy found
ZrTe2 + Er2Te3: no products of lower energy found


# Crystal structures (±5 kJ/mol per atom)

### Tl2SI2
Space group Cm (No. 8), 10 atoms in the conventional cell
Cell: a = 6.956 Å, b = 4.268 Å, c = 11.240 Å, β = 96.06 °
Tl ×2 at 0.3267 0.5000 0.1804; neighbours 3 I at 3.13 Å, 3 S at 3.36–3.52 Å
Tl ×2 at 0.6270 0.5000 0.8526; neighbours 3 S at 2.53–2.72 Å, 3 I at 2.73–3.70 Å
S ×2 at 0.9683 0.5000 0.9557; neighbours 6 Tl at 2.53–3.52 Å
I ×2 at 0.3775 0.5000 0.6487; neighbours 3 Tl at 2.73–3.70 Å
I ×2 at 0.7003 0.5000 0.3626; neighbours 3 Tl at 3.13 Å
Volume 165.9 Å³ per formula unit, formation energy −140 kJ/mol

---

### MgCrPt2
Space group I4/mmm (No. 139), 8 atoms in the conventional cell
Cell: a = 4.035 Å, c = 7.244 Å
Mg ×2 at 0.5000 0.5000 0.5000; neighbours 8 Pt at 2.71 Å, 4 Cr at 2.85 Å
Cr ×2 at 0.0000 0.0000 0.5000; neighbours 8 Pt at 2.71 Å, 4 Mg at 2.85 Å
Pt ×4 at 0.0000 0.5000 0.7500; neighbours 4 Mg at 2.71 Å, 4 Cr at 2.71 Å, 4 Pt at 2.85 Å
Volume 59.0 Å³ per formula unit, formation energy −179 kJ/mol

---

### ZnClO8
Space group P2_1/c (No. 14), 40 atoms in the conventional cell
Cell: a = 9.009 Å, b = 11.313 Å, c = 6.246 Å, β = 94.17 °
Zn ×4 at 0.3727 0.1109 0.3399; neighbours 4 O at 1.95–2.01 Å
Cl ×4 at 0.2832 0.6028 0.0822; neighbours 4 O at 1.40–1.49 Å
O ×4 at 0.0294 0.1850 0.7562; neighbours 1 O at 1.21 Å
O ×4 at 0.0017 0.3744 0.4087; neighbours 1 O at 1.21 Å
O ×4 at 0.2691 0.5406 0.8722; neighbours 1 Cl at 1.49 Å, 1 Zn at 1.97 Å
O ×4 at 0.3868 0.2951 0.1032; neighbours 1 O at 1.33 Å, 1 Zn at 1.96 Å
O ×4 at 0.5800 0.0534 0.3032; neighbours 1 Cl at 1.49 Å, 1 Zn at 2.01 Å
O ×4 at 0.3114 0.1941 0.0756; neighbours 1 O at 1.33 Å, 1 Zn at 1.95 Å
O ×4 at 0.3014 0.7243 0.0442; neighbours 1 Cl at 1.41 Å
O ×4 at 0.1614 0.5743 0.2002; neighbours 1 Cl at 1.40 Å
Volume 158.7 Å³ per formula unit, formation energy −199 kJ/mol

---

### Li8NiMn7P12O48
Space group P1 (No. 1), 76 atoms in the conventional cell
Cell: a = 8.179 Å, b = 8.407 Å, c = 11.742 Å, α = 89.55 °, β = 88.82 °, γ = 89.91 °
Li: neighbours 4 to 6 O at 1.86–2.47 Å
Mn: neighbours 6 O at 1.80–2.29 Å
Ni: neighbours 6 O at 2.00–2.18 Å
P: neighbours 4 O at 1.48–1.57 Å
O: neighbours 1 P at 1.48–1.57 Å, 0 to 1 Mn at 1.80–2.29 Å, 0 to 2 Li at 1.86–2.47 Å, 0 to 1 Ni at 2.00–2.18 Å
Volume 807.2 Å³ per formula unit, formation energy −17171 kJ/mol

---

### Dy4FeGa12
Space group Im-3m (No. 229), 34 atoms in the conventional cell
Cell: a = 8.486 Å
Dy ×8 at 0.2500 0.2500 0.7500; neighbours 12 Ga at 3.00 Å, 2 Fe at 3.67 Å, 6 Dy at 4.24 Å
Ga ×12 at 0.5000 0.0000 0.7500; neighbours 8 Ga at 2.80–3.00 Å, 4 Dy at 3.00 Å
Ga ×12 at 0.5000 0.5000 0.2151; neighbours 1 Fe at 2.42 Å, 4 Ga at 2.80 Å, 4 Dy at 3.01 Å
Fe ×2 at 0.5000 0.5000 0.5000; neighbours 6 Ga at 2.42 Å, 8 Dy at 3.67 Å
Volume 305.5 Å³ per formula unit, formation energy −1026 kJ/mol

---

### Li3MnVP3O12
Space group P1 (No. 1), 80 atoms in the conventional cell
Cell: a = 9.590 Å, b = 9.706 Å, c = 9.739 Å, α = 85.38 °, β = 86.86 °, γ = 87.41 °
Li: neighbours 3 to 4 O at 1.83–2.49 Å
Mn: neighbours 6 O at 1.87–2.26 Å
V: neighbours 6 O at 1.83–2.17 Å, 0 to 1 V at 2.86 Å
P: neighbours 4 O at 1.50–1.61 Å
O: neighbours 1 P at 1.50–1.61 Å, 0 to 2 Mn at 1.87–2.26 Å, 0 to 3 Li at 1.83–2.49 Å, 0 to 2 V at 1.83–2.17 Å
Volume 225.3 Å³ per formula unit, formation energy −4884 kJ/mol

---

### Co4Cu3AlO12
Space group R3 (No. 146), 60 atoms in the conventional cell
Cell: a = 9.868 Å, c = 6.187 Å
Al ×3 at 0.0000 0.0000 0.1203; neighbours 6 O at 1.94–2.16 Å
Co ×9 at 0.6717 0.8361 0.8300; neighbours 6 O at 1.83–1.93 Å
Co ×3 at 0.0000 0.0000 0.5268; neighbours 6 O at 1.84–1.95 Å
Cu ×9 at 0.1638 0.8352 0.3301; neighbours 5 O at 1.82–2.43 Å
O ×9 at 0.4315 0.2929 0.4147; neighbours 1 Cu at 1.89 Å, 2 Co at 1.90 Å, 1 Al at 2.16 Å
O ×9 at 0.5837 0.7115 0.5737; neighbours 2 Co at 1.86–1.93 Å, 1 Cu at 1.86 Å
O ×9 at 0.1593 0.1802 0.6463; neighbours 2 Cu at 1.82–2.43 Å, 2 Co at 1.83 Å
O ×9 at 0.9799 0.1392 0.3223; neighbours 1 Cu at 1.85 Å, 2 Co at 1.91–1.95 Å, 1 Al at 1.94 Å
Volume 173.9 Å³ per formula unit, formation energy −2204 kJ/mol

---

### KCoAu3C6N6
Space group P312 (No. 149), 17 atoms in the conventional cell
Cell: a = 6.706 Å, c = 7.923 Å
K ×1 at 0.0000 0.0000 0.5000; neighbours 6 N at 2.87 Å
Co ×1 at 0.6667 0.3333 0.5000; neighbours 6 N at 2.12 Å
Au ×3 at 0.1705 0.3410 0.0000; neighbours 2 C at 1.98 Å, 2 Au at 3.28 Å
C ×6 at 0.3236 0.3394 0.2140; neighbours 1 N at 1.16 Å, 1 Au at 1.98 Å
N ×6 at 0.6655 0.0823 0.3363; neighbours 1 C at 1.16 Å, 1 Co at 2.12 Å, 1 K at 2.87 Å
Volume 308.6 Å³ per formula unit, formation energy 324 kJ/mol


# Lowest-energy products of mixtures of solids, 0 K

TlI + BI3: no products of lower energy found
Cr2S3 + WS2: no products of lower energy found
CeSe2 + Gd -> CeSe + GdSe   -2.56 ± 0.15 eV
CsCl + AcCl3: no products of lower energy found
Co2S3 + MoS2: no products of lower energy found
EuF3 + Ru: no products of lower energy found


# K2TlLI6 (Fm-3m), L = Al, Ga and In (±0.03 eV/atom)

| compound | a (Å) | L–I distance (Å) | energy of formation (eV/atom) |
| --- | --- | --- | --- |
| K2TlAlI6 | 11.892 | 2.73 | -1.004 |
| K2TlGaI6 | 11.895 | 2.76 | -0.895 |
| K2TlInI6 | 12.160 | 2.87 | -0.935 |